## Polymorphs of ZnBiWO5 (calculated, ±7 meV/atom)

A) Pbca, 107.6 Å³ per formula unit, relative energy 21 meV/atom; a = 5.083 Å, b = 15.318 Å, c = 11.054 Å
   Zn (0.994, 0.445, 0.389): 4 O at 1.92–2.09 Å
   Bi (0.612, 0.227, 0.859): 6 O at 2.15–2.65 Å
   W (0.463, 0.588, 0.344): 6 O at 1.83–2.29 Å
   O (0.211, 0.669, 0.276): 2 W at 1.93–2.20 Å, 2 Bi at 2.36–2.47 Å
   O (0.775, 0.037, 0.048): 1 W at 1.88 Å, 2 Zn at 1.96–2.09 Å
   O (0.991, 0.171, 0.822): 1 Zn at 1.92 Å, 2 Bi at 2.15–2.27 Å
   O (0.217, 0.509, 0.209): 2 W at 1.86–2.29 Å, 1 Zn at 2.03 Å
   O (0.637, 0.845, 0.955): 1 W at 1.83 Å, 2 Bi at 2.45–2.65 Å
B) P2_1/c, 127.6 Å³ per formula unit, relative energy 0 meV/atom; a = 5.387 Å, b = 13.666 Å, c = 7.480 Å, β = 112.0 °
   Zn (0.921, 0.906, 0.869): 5 O at 2.00–2.08 Å
   Bi (0.408, 0.073, 0.794): 3 O at 2.17–2.52 Å
   W (0.237, 0.666, 0.060): 4 O at 1.77–1.79 Å
   O (0.749, 0.103, 0.644): 1 W at 1.77 Å, 1 Bi at 2.52 Å
   O (0.987, 0.894, 0.623): 1 W at 1.79 Å, 1 Zn at 2.01 Å
   O (0.445, 0.166, 0.248): 1 W at 1.78 Å, 1 Zn at 2.08 Å
   O (0.755, 0.499, 0.501): 2 Zn at 2.02–2.08 Å, 2 Bi at 2.17–2.27 Å
   O (0.861, 0.289, 0.506): 1 W at 1.78 Å, 1 Zn at 2.00 Å

## Polymorphs of Mg14WBi

a) Amm2, 348.2 Å³ per formula unit, energy above the lowest 37 meV/atom; a = 10.238 Å, b = 6.268 Å, c = 10.852 Å
   Mg: 8 to 12 Mg at 3.02–3.24 Å, 0 to 2 Bi at 3.05–3.21 Å, 0 to 2 W at 3.02–3.18 Å
   Bi: 10 Mg at 3.05–3.21 Å, 2 W at 3.14 Å
   W: 10 Mg at 3.02–3.18 Å, 2 Bi at 3.14 Å

b) P-6m2, 347.3 Å³ per formula unit, energy above the lowest 0 meV/atom; a = 6.290 Å, c = 10.137 Å
   Mg: 10 to 12 Mg at 3.02–3.24 Å, 0 to 2 W at 2.98–3.14 Å, 0 to 2 Bi at 3.14–3.21 Å
   Bi: 12 Mg at 3.14–3.21 Å
   W: 12 Mg at 2.98–3.14 Å

## Polymorphs of KSrBiWO6 (±1.5 kcal/mol)

A) F-43m, 147.8 Å³ per formula unit, relative energy 15.2 kcal/mol
   K: 12 O at 2.97 Å
   Sr: 12 O at 2.97 Å
   Bi: 6 O at 2.29 Å
   W: 6 O at 1.91 Å
   O: 1 W at 1.91 Å, 1 Bi at 2.29 Å, 2 Sr at 2.97 Å, 2 K at 2.97 Å
B) Pc, 149.4 Å³ per formula unit, relative energy 0.0 kcal/mol
   K: 11 to 12 O at 2.59–3.54 Å
   Sr: 8 O at 2.47–2.92 Å
   Bi: 6 O at 2.11–2.71 Å
   W: 6 O at 1.79–2.23 Å
   O: 1 W at 1.79–2.23 Å, 1 Bi at 2.11–2.71 Å, 0 to 2 Sr at 2.47–2.92 Å, 1 to 2 K at 2.59–3.54 Å

## Crystal structures (±0.03 eV per atom)

BiW2O8
Space group P2 (No. 3), 22 atoms in the conventional cell
Cell: a = 4.963 Å, b = 5.879 Å, c = 9.946 Å, β = 90.98 °
Bi ×1 at 0.0000 0.6709 0.5000; neighbours 6 O at 2.06–2.12 Å
Bi ×1 at 0.5000 0.3266 0.0000; neighbours 6 O at 2.29–2.38 Å
W ×2 at 0.5207 0.8274 0.2418; neighbours 6 O at 1.76–2.21 Å
W ×2 at 0.9980 0.1817 0.2772; neighbours 6 O at 1.77–2.27 Å
O ×2 at 0.3391 0.6442 0.6213; neighbours 1 W at 1.86 Å, 1 Bi at 2.06 Å
O ×2 at 0.1262 0.3519 0.8573; neighbours 1 W at 1.77 Å, 1 Bi at 2.32 Å
O ×2 at 0.3198 0.0942 0.1731; neighbours 2 W at 1.97 Å, 1 Bi at 2.38 Å
O ×2 at 0.1830 0.8894 0.3654; neighbours 1 Bi at 2.08 Å, 2 W at 2.13 Å
O ×2 at 0.8528 0.3937 0.6141; neighbours 1 W at 1.80 Å, 1 Bi at 2.12 Å
O ×2 at 0.6276 0.6191 0.8628; neighbours 1 W at 1.76 Å, 1 Bi at 2.29 Å
O ×2 at 0.2956 0.0991 0.6341; neighbours 2 W at 1.78–2.21 Å
O ×2 at 0.1902 0.9005 0.8504; neighbours 2 W at 1.77–2.27 Å
Volume 145.1 Å³ per formula unit, formation energy -20.01 eV per formula unit

Bi2WO6
Space group Pc (No. 7), 18 atoms in the conventional cell
Cell: a = 3.977 Å, b = 7.262 Å, c = 10.074 Å, β = 91.31 °
Bi ×2 at 0.0616 0.4178 0.6346; neighbours 5 O at 2.04–2.91 Å
Bi ×2 at 0.0710 0.9322 0.5341; neighbours 4 O at 2.04–2.76 Å
W ×2 at 0.5229 0.2796 0.3394; neighbours 6 O at 1.78–2.19 Å
O ×2 at 0.4484 0.8062 0.6654; neighbours 1 W at 1.88 Å, 1 Bi at 2.18 Å
O ×2 at 0.9717 0.7232 0.8437; neighbours 2 W at 1.78–2.19 Å
O ×2 at 0.0299 0.1408 0.6684; neighbours 2 Bi at 2.04 Å
O ×2 at 0.4655 0.9560 0.9203; neighbours 1 W at 1.91 Å, 2 Bi at 2.13–2.76 Å
O ×2 at 0.4501 0.5247 0.2825; neighbours 1 W at 1.89 Å, 2 Bi at 2.16–2.91 Å
O ×2 at 0.4791 0.6205 0.0128; neighbours 1 W at 1.90 Å, 2 Bi at 2.11–2.61 Å
Volume 145.4 Å³ per formula unit, formation energy -14.30 eV per formula unit

Bi2WO6
Space group C2 (No. 5), 36 atoms in the conventional cell
Cell: a = 16.028 Å, b = 3.886 Å, c = 8.136 Å, β = 101.60 °
Bi ×4 at 0.1811 0.5543 0.6056; neighbours 7 O at 2.20–2.83 Å
Bi ×4 at 0.3341 0.0524 0.9331; neighbours 6 O at 2.15–2.49 Å
W ×4 at 0.0053 0.0199 0.7034; neighbours 6 O at 1.77–2.15 Å
O ×4 at 0.2540 0.5010 0.8834; neighbours 4 Bi at 2.15–2.49 Å
O ×4 at 0.2320 0.4990 0.3647; neighbours 4 Bi at 2.20–2.55 Å
O ×4 at 0.4225 0.4742 0.4910; neighbours 2 W at 1.96–2.15 Å, 2 Bi at 2.35–2.82 Å
O ×4 at 0.0698 0.9717 0.1664; neighbours 1 W at 1.77 Å, 1 Bi at 2.49 Å
O ×4 at 0.3894 0.4477 0.1637; neighbours 1 W at 1.83 Å, 2 Bi at 2.45–2.83 Å
O ×4 at 0.0078 0.4798 0.6883; neighbours 2 W at 1.79–2.10 Å
Volume 124.1 Å³ per formula unit, formation energy -15.50 eV per formula unit

BiWO4
Space group I4_1/a (No. 88), 24 atoms in the conventional cell, origin choice 2
Cell: a = 5.331 Å, c = 11.454 Å
Bi ×4 at 0.0000 0.2500 0.6250; neighbours 8 O at 2.43–2.52 Å
W ×4 at 0.5000 0.7500 0.6250; neighbours 4 O at 1.84 Å
O ×16 at 0.8341 0.5048 0.7931; neighbours 1 W at 1.84 Å, 2 Bi at 2.43–2.52 Å
Volume 81.4 Å³ per formula unit, formation energy -9.93 eV per formula unit
Same arrangement of atoms: YVO4, LuVO4, LaAsO4, BaMoO4

YBiW2O8
Space group P1 (No. 1), 12 atoms in the conventional cell
Cell: a = 5.280 Å, b = 5.499 Å, c = 6.222 Å, α = 115.35 °, β = 108.33 °, γ = 90.81 °
Y ×1 at 0.4728 0.3816 0.1049; neighbours 8 O at 2.26–2.54 Å
Bi ×1 at 0.9772 0.8595 0.1300; neighbours 8 O at 2.17–2.79 Å
W ×1 at 0.7123 0.1954 0.6052; neighbours 6 O at 1.78–2.18 Å
W ×1 at 0.2165 0.5704 0.6072; neighbours 6 O at 1.77–2.19 Å
O ×1 at 0.7154 0.1063 0.8491; neighbours 1 W at 1.78 Å, 1 Y at 2.40 Å, 1 Bi at 2.72 Å
O ×1 at 0.7244 0.8463 0.3426; neighbours 1 W at 1.93 Å, 1 Bi at 2.17 Å, 1 Y at 2.43 Å
O ×1 at 0.5934 0.5510 0.8216; neighbours 2 W at 2.05–2.08 Å, 1 Bi at 2.31 Å, 1 Y at 2.54 Å
O ×1 at 0.8510 0.3554 0.3883; neighbours 2 W at 1.97–2.18 Å, 1 Y at 2.26 Å, 1 Bi at 2.73 Å
O ×1 at 0.2391 0.9095 0.8372; neighbours 1 W at 1.77 Å, 1 Y at 2.44 Å, 1 Bi at 2.70 Å
O ×1 at 0.2300 0.6424 0.3296; neighbours 1 W at 1.95 Å, 1 Bi at 2.24 Å, 1 Y at 2.26 Å
O ×1 at 0.3636 0.2121 0.3838; neighbours 2 W at 1.95–2.19 Å, 1 Bi at 2.38 Å, 1 Y at 2.49 Å
O ×1 at 0.1045 0.3877 0.7968; neighbours 2 W at 2.03 Å, 1 Y at 2.27 Å, 1 Bi at 2.79 Å
Volume 152.6 Å³ per formula unit, formation energy -27.32 eV per formula unit

ZnBiWO5
Space group Pbca (No. 61), 64 atoms in the conventional cell
Cell: a = 5.083 Å, b = 15.318 Å, c = 11.054 Å
Zn ×8 at 0.9935 0.4449 0.3892; neighbours 4 O at 1.92–2.09 Å
Bi ×8 at 0.6125 0.2270 0.8595; neighbours 6 O at 2.15–2.65 Å
W ×8 at 0.4629 0.5883 0.3435; neighbours 6 O at 1.83–2.29 Å
O ×8 at 0.2107 0.6692 0.2758; neighbours 2 W at 1.93–2.20 Å, 2 Bi at 2.36–2.47 Å
O ×8 at 0.7750 0.0368 0.0477; neighbours 1 W at 1.88 Å, 2 Zn at 1.96–2.09 Å
O ×8 at 0.9908 0.1706 0.8221; neighbours 1 Zn at 1.92 Å, 2 Bi at 2.15–2.27 Å
O ×8 at 0.2170 0.5092 0.2089; neighbours 2 W at 1.86–2.29 Å, 1 Zn at 2.03 Å
O ×8 at 0.6371 0.8448 0.9551; neighbours 1 W at 1.83 Å, 2 Bi at 2.45–2.65 Å
Volume 107.6 Å³ per formula unit, formation energy -13.29 eV per formula unit